## Relaxed crystal structures (calculated, from a machine-learned potential, ±1.2 kcal/mol per atom)

### SmIr4B4
Space group P4_2/n (No. 86), 18 atoms in the conventional cell, origin choice 2
Cell: a = 7.596 Å, c = 3.949 Å
Sm ×2 at 0.7500 0.7500 0.7500
B ×8 at 0.4076 0.5279 0.8585
Ir ×8 at 0.9076 0.1401 0.6401
Volume 113.9 Å³ per formula unit, formation energy -109 kcal/mol

### BaCdCl4O4
Space group P-1 (No. 2), 20 atoms in the conventional cell
Cell: a = 6.865 Å, b = 8.792 Å, c = 9.037 Å, α = 61.46 °, β = 82.46 °, γ = 75.46 °
Ba ×2 at 0.2545 0.2236 0.0590
Cd ×2 at 0.7497 0.0592 0.3809
Cl ×2 at 0.1258 0.9050 0.3749
Cl ×2 at 0.3730 0.2202 0.3788
Cl ×2 at 0.8119 0.3618 0.1271
Cl ×2 at 0.6727 0.9749 0.1538
O ×2 at 0.0065 0.4118 0.7288
O ×2 at 0.8662 0.5360 0.3776
O ×2 at 0.5876 0.3491 0.8075
O ×2 at 0.4309 0.5834 0.3429
Volume 231.9 Å³ per formula unit, formation energy -293 kcal/mol

### AgCoN6O8
Space group P-4 (No. 81), 32 atoms in the conventional cell
Cell: a = 7.095 Å, c = 7.632 Å
Co ×2 at 0.0000 0.5000 0.2711
Ag ×2 at 0.0000 0.5000 0.7756
N ×4 at 0.1785 0.7191 0.2744
N ×4 at 0.6782 0.2194 0.7260
N ×2 at 0.0000 0.5000 0.5088
N ×2 at 0.0000 0.5000 0.0414
O ×4 at 0.1480 0.8463 0.3759
O ×4 at 0.6421 0.3513 0.6315
O ×4 at 0.2124 0.1802 0.1798
O ×4 at 0.7164 0.6853 0.8265
Volume 192.1 Å³ per formula unit, formation energy 133 kcal/mol

### AlH3O3
Space group P-1 (No. 2), 28 atoms in the conventional cell
Cell: a = 5.049 Å, b = 6.200 Å, c = 6.766 Å, α = 83.42 °, β = 84.61 °, γ = 81.12 °
Al ×2 at 0.5290 0.6646 0.8314
Al ×2 at 0.0162 0.8294 0.6637
H ×2 at 0.1832 0.4457 0.8013
H ×2 at 0.6138 0.9682 0.3233
H ×2 at 0.2367 0.7873 0.3081
H ×2 at 0.8551 0.3320 0.9439
H ×2 at 0.7420 0.5939 0.4945
H ×2 at 0.2294 0.0998 0.9910
O ×2 at 0.2519 0.5600 0.7120
O ×2 at 0.6984 0.0642 0.2223
O ×2 at 0.1651 0.8898 0.4039
O ×2 at 0.6684 0.3683 0.9147
O ×2 at 0.7405 0.6904 0.5980
O ×2 at 0.1819 0.2173 0.0781
Volume 51.8 Å³ per formula unit, formation energy -320 kcal/mol

### MgNd2Ti2S2O5
Space group Immm (No. 71), 24 atoms in the conventional cell
Cell: a = 3.906 Å, b = 4.051 Å, c = 22.501 Å
Nd ×4 at 0.5000 0.5000 0.3341
Mg ×2 at 0.0000 0.5000 0.5000
Ti ×4 at 0.5000 0.5000 0.0897
S ×4 at 0.5000 0.5000 0.2040
O ×4 at 0.5000 0.0000 0.3974
O ×4 at 0.0000 0.5000 0.4108
O ×2 at 0.0000 0.0000 0.5000
Volume 178.0 Å³ per formula unit, formation energy -818 kcal/mol

### Pm3Zn
Space group I4/mmm (No. 139), 8 atoms in the conventional cell
Cell: a = 4.679 Å, c = 9.791 Å
Pm ×4 at 0.5000 0.0000 0.7500
Pm ×2 at 0.0000 0.0000 0.5000
Zn ×2 at 0.5000 0.5000 0.5000
Volume 107.2 Å³ per formula unit, formation energy -5 kcal/mol

* * *

## Relaxed crystal structures (±5 kJ/mol per atom)

### LiAg3O2
Space group Ibam (No. 72), 24 atoms in the conventional cell
Cell: a = 5.938 Å, b = 9.836 Å, c = 5.639 Å
Li ×4 at 0.0000 0.5000 0.7500; neighbours 4 O at 2.01 Å
Ag ×8 at 0.2500 0.2500 0.7500; neighbours 2 O at 2.11 Å
Ag ×4 at 0.5000 0.5000 0.0000; neighbours 2 O at 2.12 Å
O ×8 at 0.1812 0.4040 0.5000; neighbours 2 Li at 2.01 Å, 3 Ag at 2.11 Å
Volume 82.4 Å³ per formula unit, formation energy -380 kJ/mol

### KSmH2S2O9
Space group P2_1/c (No. 14), 60 atoms in the conventional cell
Cell: a = 9.945 Å, b = 8.375 Å, c = 10.191 Å, β = 118.29 °
K ×4 at 0.2143 0.8146 0.1906; neighbours 10 O at 2.76–3.51 Å
Sm ×4 at 0.7351 0.8409 0.4651; neighbours 9 O at 2.36–2.63 Å
H ×4 at 0.7253 0.5139 0.5716; neighbours 1 O at 0.97 Å
H ×4 at 0.5961 0.4968 0.4088; neighbours 1 O at 0.97 Å
S ×4 at 0.4810 0.1859 0.3914; neighbours 4 O at 1.46–1.48 Å
S ×4 at 0.9520 0.8680 0.3232; neighbours 4 O at 1.46–1.48 Å
O ×4 at 0.4631 0.3239 0.2939; neighbours 1 S at 1.48 Å, 1 Sm at 2.44 Å, 1 K at 3.14 Å
O ×4 at 0.5967 0.0816 0.3870; neighbours 1 S at 1.46 Å, 1 Sm at 2.36 Å, 1 K at 3.06 Å
O ×4 at 0.3320 0.1044 0.3354; neighbours 1 S at 1.48 Å, 1 Sm at 2.46 Å, 1 K at 2.79 Å
O ×4 at 0.5242 0.2392 0.5435; neighbours 1 S at 1.47 Å, 1 Sm at 2.63 Å, 1 K at 2.76 Å
O ×4 at 0.9314 0.7874 0.1874; neighbours 1 S at 1.46 Å, 1 Sm at 2.43 Å, 1 K at 2.81 Å
O ×4 at 0.1002 0.9493 0.3886; neighbours 1 S at 1.47 Å, 1 Sm at 2.38 Å, 2 K at 2.97–3.51 Å
O ×4 at 0.9486 0.7524 0.4313; neighbours 1 S at 1.48 Å, 1 Sm at 2.42 Å, 1 K at 2.77 Å
O ×4 at 0.8247 0.9805 0.2890; neighbours 1 S at 1.48 Å, 1 Sm at 2.63 Å, 1 K at 2.85 Å
O ×4 at 0.6970 0.5422 0.4691; neighbours 2 H at 0.97 Å, 1 Sm at 2.53 Å, 1 K at 2.90 Å
Volume 186.8 Å³ per formula unit, formation energy -3062 kJ/mol